Relaxed crystal structures (calculated, ±1.5 kcal/mol per atom)

SrPtAs
Space group P6_3/mmc (No. 194), 6 atoms in the conventional cell
Cell: a = 4.236 Å, c = 8.910 Å
Sr ×2 at 0.0000 0.0000 0.5000; neighbours 6 Pt at 3.31 Å, 6 As at 3.31 Å, 8 Sr at 4.24–4.45 Å
As ×2 at 0.3333 0.6667 0.7500; neighbours 3 Pt at 2.45 Å, 6 Sr at 3.31 Å
Pt ×2 at 0.3333 0.6667 0.2500; neighbours 3 As at 2.45 Å, 6 Sr at 3.31 Å
Volume 69.2 Å³ per formula unit, formation energy -71 kcal/mol
Same arrangement of atoms: BaCuBi, EuPdP, EuZnSi, BaZnPb

CaCo2Mn4O12
Space group P1 (No. 1), 19 atoms in the conventional cell
Cell: a = 4.886 Å, b = 4.887 Å, c = 10.085 Å, α = 95.02 °, β = 94.23 °, γ = 119.97 °
Ca ×1 at 0.1638 0.4168 0.2501; neighbours 6 O at 2.35–2.38 Å
Mn ×1 at 0.7387 0.3319 0.9706; neighbours 6 O at 1.87–1.94 Å, 2 Mn at 2.81 Å
Mn ×1 at 0.5992 0.8467 0.5297; neighbours 6 O at 1.87–1.94 Å, 2 Mn at 2.81 Å
Mn ×1 at 0.2641 0.1769 0.5297; neighbours 6 O at 1.87–1.94 Å, 2 Mn at 2.81 Å
Mn ×1 at 0.4084 0.6668 0.9706; neighbours 6 O at 1.87–1.94 Å, 2 Mn at 2.81 Å
Co ×1 at 0.0751 0.9985 0.9754; neighbours 6 O at 1.89–1.94 Å
Co ×1 at 0.9278 0.5103 0.5250; neighbours 6 O at 1.89–1.94 Å
O ×1 at 0.9603 0.8768 0.6222; neighbours 2 Mn at 1.87 Å, 1 Co at 1.89 Å
O ×1 at 0.1078 0.6937 0.0768; neighbours 2 Mn at 1.93 Å, 1 Co at 1.94 Å, 1 Ca at 2.38 Å
O ×1 at 0.0440 0.2996 0.8788; neighbours 2 Mn at 1.88 Å, 1 Co at 1.89 Å
O ×1 at 0.7105 0.6333 0.8782; neighbours 2 Mn at 1.87 Å, 1 Co at 1.89 Å
O ×1 at 0.9000 0.1435 0.4241; neighbours 1 Co at 1.92 Å, 2 Mn at 1.93 Å, 1 Ca at 2.35 Å
O ×1 at 0.5555 0.4755 0.4235; neighbours 2 Mn at 1.93 Å, 1 Co at 1.94 Å, 1 Ca at 2.38 Å
O ×1 at 0.6271 0.2103 0.6222; neighbours 2 Mn at 1.87 Å, 1 Co at 1.89 Å
O ×1 at 0.7754 0.0379 0.0763; neighbours 1 Co at 1.92 Å, 2 Mn at 1.93 Å, 1 Ca at 2.35 Å
O ×1 at 0.4400 0.3701 0.0763; neighbours 1 Co at 1.92 Å, 2 Mn at 1.93 Å, 1 Ca at 2.35 Å
O ×1 at 0.3769 0.9664 0.8782; neighbours 2 Mn at 1.87 Å, 1 Co at 1.89 Å
O ×1 at 0.2321 0.8080 0.4241; neighbours 1 Co at 1.92 Å, 2 Mn at 1.93 Å, 1 Ca at 2.35 Å
O ×1 at 0.2933 0.5433 0.6216; neighbours 2 Mn at 1.88 Å, 1 Co at 1.90 Å
Volume 205.9 Å³ per formula unit, formation energy -813 kcal/mol

Cu2MnSn3S8
Space group R-3m (No. 166), 42 atoms in the conventional cell
Cell: a = 7.371 Å, c = 17.880 Å
Mn ×3 at 0.3333 0.6667 0.6667; neighbours 6 S at 2.55 Å
Cu ×6 at 0.0000 0.0000 0.3908; neighbours 4 S at 2.28–2.52 Å
Sn ×9 at 0.8333 0.1667 0.1667; neighbours 6 S at 2.53–2.60 Å
S ×18 at 0.1740 0.8260 0.5806; neighbours 1 Cu at 2.28 Å, 2 Sn at 2.53 Å, 1 Mn at 2.55 Å
S ×6 at 0.0000 0.0000 0.7499; neighbours 1 Cu at 2.52 Å, 3 Sn at 2.60 Å
Volume 280.4 Å³ per formula unit, formation energy -198 kcal/mol
Same arrangement of atoms: Ag2MnSn3S8, Cu2NiSn3S8, Ag2FeSn3S8, CoCu2Sn3S8

Li3Fe2P7O21
Space group P-1 (No. 2), 66 atoms in the conventional cell
Cell: a = 6.750 Å, b = 6.853 Å, c = 19.589 Å, α = 88.91 °, β = 81.80 °, γ = 66.28 °
Li ×2 at 0.2340 0.2452 0.2617; neighbours 4 O at 1.90–2.14 Å
Li ×2 at 0.4306 0.7935 0.4149; neighbours 3 O at 1.85–2.03 Å
Li ×2 at 0.0042 0.1320 0.1364; neighbours 3 O at 1.81–1.99 Å
Fe ×2 at 0.5714 0.2443 0.3770; neighbours 5 O at 1.93–2.21 Å
Fe ×2 at 0.4820 0.8397 0.1192; neighbours 5 O at 2.06–2.17 Å
P ×2 at 0.2815 0.2750 0.0377; neighbours 4 O at 1.48–1.59 Å
P ×2 at 0.1930 0.2152 0.4888; neighbours 4 O at 1.47–1.59 Å
P ×2 at 0.0245 0.2880 0.9286; neighbours 4 O at 1.47–1.61 Å
P ×2 at 0.1189 0.5298 0.5967; neighbours 4 O at 1.47–1.61 Å
P ×2 at 0.0049 0.9480 0.2836; neighbours 4 O at 1.48–1.61 Å
P ×2 at 0.3773 0.1306 0.7304; neighbours 4 O at 1.49–1.59 Å
P ×2 at 0.4305 0.5834 0.2513; neighbours 4 O at 1.48–1.61 Å
O ×2 at 0.0791 0.2674 0.0067; neighbours 2 P at 1.59–1.61 Å
O ×2 at 0.9621 0.3057 0.4621; neighbours 2 P at 1.59 Å
O ×2 at 0.2875 0.1532 0.1024; neighbours 1 P at 1.50 Å, 1 Li at 1.99 Å, 1 Fe at 2.07 Å
O ×2 at 0.0349 0.4112 0.3386; neighbours 1 P at 1.47 Å, 1 Li at 1.90 Å
O ×2 at 0.2080 0.5175 0.0604; neighbours 2 P at 1.58 Å
O ×2 at 0.0042 0.9026 0.0917; neighbours 1 P at 1.47 Å, 1 Li at 1.81 Å
O ×2 at 0.1268 0.3102 0.5664; neighbours 2 P at 1.59 Å
O ×2 at 0.2798 0.9809 0.4893; neighbours 1 P at 1.47 Å, 1 Li at 1.85 Å
O ×2 at 0.1245 0.1780 0.7447; neighbours 2 P at 1.59–1.61 Å
O ×2 at 0.4805 0.2143 0.9857; neighbours 1 P at 1.48 Å, 1 Fe at 2.06 Å
O ×2 at 0.0553 0.0793 0.2284; neighbours 1 P at 1.48 Å, 2 Li at 1.88–2.13 Å
O ×2 at 0.2251 0.7591 0.2997; neighbours 2 P at 1.60 Å
O ×2 at 0.3263 0.3229 0.4506; neighbours 1 P at 1.50 Å, 1 Fe at 1.93 Å
O ×2 at 0.1873 0.3546 0.8862; neighbours 1 P at 1.49 Å, 1 Fe at 2.08 Å
O ×2 at 0.3531 0.4968 0.5970; neighbours 1 P at 1.51 Å, 1 Li at 1.93 Å, 1 Fe at 2.12 Å
O ×2 at 0.4011 0.6205 0.1779; neighbours 1 P at 1.48 Å, 1 Fe at 2.07 Å
O ×2 at 0.4761 0.0358 0.6590; neighbours 1 P at 1.50 Å, 1 Li at 2.03 Å, 1 Fe at 2.21 Å
O ×2 at 0.4938 0.0117 0.7871; neighbours 1 P at 1.49 Å, 1 Li at 2.09 Å, 1 Fe at 2.17 Å
O ×2 at 0.1123 0.9438 0.6490; neighbours 1 P at 1.48 Å, 1 Fe at 2.00 Å
O ×2 at 0.4653 0.3715 0.2798; neighbours 1 P at 1.49 Å, 1 Li at 2.14 Å, 1 Fe at 2.17 Å
O ×2 at 0.3694 0.3652 0.7329; neighbours 2 P at 1.59 Å
Volume 410.2 Å³ per formula unit, formation energy -1801 kcal/mol

U2Pd2In
Space group P4/mbm (No. 127), 10 atoms in the conventional cell
Cell: a = 7.597 Å, c = 3.788 Å
U ×4 at 0.3272 0.8272 0.5000; neighbours 6 Pd at 2.84–3.00 Å, 4 In at 3.39 Å, 7 U at 3.71–3.98 Å
In ×2 at 0.0000 0.0000 0.0000; neighbours 4 Pd at 2.98 Å, 8 U at 3.39 Å
Pd ×4 at 0.3701 0.1299 0.0000; neighbours 1 Pd at 2.79 Å, 6 U at 2.84–3.00 Å, 2 In at 2.98 Å
Volume 109.3 Å³ per formula unit, formation energy -53 kcal/mol
Same arrangement of atoms: Gd2Pd2Cd, MgNd2Ni2, Ce2Pt2In, Pr2Pd2Pb

ErCBi2
Space group P1 (No. 1), 32 atoms in the conventional cell
Cell: a = 7.303 Å, b = 9.701 Å, c = 11.371 Å, α = 81.25 °, β = 83.43 °, γ = 86.74 °
Er ×1 at 0.7346 0.2717 0.3998; neighbours 2 C at 2.28–2.40 Å, 7 Bi at 3.16–3.76 Å, 3 Er at 3.63–4.69 Å
Er ×1 at 0.0949 0.6473 0.5657; neighbours 1 C at 2.28 Å, 9 Bi at 3.12–4.20 Å, 3 Er at 3.80–4.56 Å
Er ×1 at 0.6798 0.8226 0.7253; neighbours 2 C at 2.32–2.44 Å, 8 Bi at 3.13–3.90 Å, 2 Er at 3.62–3.80 Å
Er ×1 at 0.2617 0.2821 0.8409; neighbours 2 C at 2.24–2.41 Å, 8 Bi at 3.09–3.99 Å, 4 Er at 3.83–4.72 Å
Er ×1 at 0.2071 0.2649 0.2602; neighbours 2 C at 2.33–2.38 Å, 8 Bi at 3.13–4.06 Å, 3 Er at 3.63–4.72 Å
Er ×1 at 0.7582 0.8168 0.1403; neighbours 3 C at 2.34–2.52 Å, 9 Bi at 3.12–4.04 Å, 3 Er at 3.58–4.57 Å
Er ×1 at 0.2742 0.7785 0.2263; neighbours 2 C at 2.31–2.61 Å, 9 Bi at 3.21–3.98 Å, 3 Er at 3.58–3.98 Å
Er ×1 at 0.7874 0.1512 0.8101; neighbours 3 C at 2.31–2.76 Å, 9 Bi at 3.20–3.67 Å, 5 Er at 3.62–4.69 Å
Bi ×1 at 0.0656 0.9597 0.6312; neighbours 4 Bi at 3.04–3.55 Å, 3 Er at 3.19–3.39 Å
Bi ×1 at 0.9862 0.9707 0.3734; neighbours 3 Bi at 3.04–3.55 Å, 5 Er at 3.22–3.81 Å
Bi ×1 at 0.5137 0.6750 0.9755; neighbours 1 C at 2.57 Å, 3 Er at 3.13–3.42 Å, 2 Bi at 3.24–3.28 Å
Bi ×1 at 0.0633 0.5199 0.0873; neighbours 2 C at 2.27–2.36 Å, 4 Er at 3.13–3.99 Å, 3 Bi at 3.30–3.62 Å
Bi ×1 at 0.5586 0.3333 0.0286; neighbours 1 C at 2.37 Å, 5 Bi at 3.28–3.66 Å, 3 Er at 3.32–3.48 Å
Bi ×1 at 0.9329 0.4973 0.8230; neighbours 1 C at 2.32 Å, 4 Er at 3.09–3.65 Å, 3 Bi at 3.30–3.66 Å
Bi ×1 at 0.4804 0.8056 0.4693; neighbours 1 C at 2.35 Å, 3 Bi at 3.05–3.68 Å, 4 Er at 3.28–4.04 Å
Bi ×1 at 0.4915 0.1184 0.6300; neighbours 1 C at 2.42 Å, 4 Er at 3.20–3.32 Å, 3 Bi at 3.55–3.56 Å
Bi ×1 at 0.0612 0.8657 0.9151; neighbours 3 C at 2.28–2.44 Å, 4 Er at 3.18–3.98 Å, 4 Bi at 3.22–3.62 Å
Bi ×1 at 0.9781 0.1401 0.0745; neighbours 3 C at 2.31–2.56 Å, 4 Er at 3.25–3.54 Å, 4 Bi at 3.43–3.69 Å
Bi ×1 at 0.5494 0.0511 0.2697; neighbours 5 Bi at 3.05–3.69 Å, 4 Er at 3.12–3.54 Å
Bi ×1 at 0.8821 0.5929 0.3551; neighbours 2 C at 2.32–2.39 Å, 5 Er at 3.12–4.06 Å, 2 Bi at 3.34–3.69 Å
Bi ×1 at 0.4536 0.0049 0.9926; neighbours 1 C at 2.39 Å, 4 Bi at 3.24–3.49 Å, 5 Er at 3.25–3.90 Å
Bi ×1 at 0.0635 0.2916 0.5676; neighbours 1 C at 2.34 Å, 3 Bi at 3.19–3.56 Å, 5 Er at 3.27–3.58 Å
Bi ×1 at 0.5760 0.4702 0.6549; neighbours 2 C at 2.27 Å, 6 Er at 3.36–4.20 Å, 4 Bi at 3.45–3.68 Å
Bi ×1 at 0.3984 0.4902 0.3798; neighbours 1 C at 2.34 Å, 4 Er at 3.16–3.35 Å, 4 Bi at 3.47–3.69 Å
C ×1 at 0.9307 0.3976 0.2591; neighbours 2 Bi at 2.27–2.32 Å, 2 Er at 2.28–2.33 Å
C ×1 at 0.8039 0.6190 0.6590; neighbours 2 Bi at 2.27–2.32 Å, 2 Er at 2.28–2.32 Å
C ×1 at 0.7435 0.2748 0.6100; neighbours 3 Bi at 2.29–2.42 Å, 2 Er at 2.40–2.45 Å
C ×1 at 0.0737 0.1029 0.8776; neighbours 2 Er at 2.24–2.31 Å, 2 Bi at 2.28–2.34 Å
C ×1 at 0.5820 0.6822 0.3101; neighbours 3 Bi at 2.34–2.39 Å, 2 Er at 2.44–2.61 Å
C ×1 at 0.0530 0.9050 0.1201; neighbours 2 Bi at 2.31–2.41 Å, 2 Er at 2.31–2.34 Å
C ×1 at 0.2346 0.3151 0.0478; neighbours 3 Bi at 2.36–2.56 Å, 2 Er at 2.38–2.41 Å
C ×1 at 0.7263 0.8819 0.9203; neighbours 3 Bi at 2.39–2.57 Å, 3 Er at 2.44–2.76 Å
Volume 98.8 Å³ per formula unit, formation energy 21 kcal/mol

GdErO3
Space group C2 (No. 5), 80 atoms in the conventional cell
Cell: a = 15.027 Å, b = 10.629 Å, c = 10.625 Å, β = 134.97 °
Gd ×4 at 0.0012 0.4999 0.7514; neighbours 6 O at 2.30–2.32 Å
Gd ×4 at 0.7798 0.2503 0.5303; neighbours 6 O at 2.25–2.37 Å
Gd ×2 at 0.0000 0.7205 0.5000; neighbours 6 O at 2.27–2.39 Å
Gd ×2 at 0.5000 0.7188 0.5000; neighbours 6 O at 2.27–2.37 Å
Gd ×4 at 0.9978 0.0010 0.2451; neighbours 6 O at 2.30–2.32 Å
Er ×4 at 0.7490 0.5001 0.2793; neighbours 6 O at 2.22–2.34 Å
Er ×4 at 0.7510 0.5001 0.7833; neighbours 6 O at 2.23–2.34 Å
Er ×2 at 0.5000 0.2808 0.0000; neighbours 6 O at 2.23–2.34 Å
Er ×2 at 0.5000 0.7824 0.0000; neighbours 6 O at 2.23–2.31 Å
Er ×4 at 0.2810 0.2503 0.0304; neighbours 6 O at 2.22–2.34 Å
O ×4 at 0.6022 0.8722 0.4949; neighbours 1 Er at 2.24 Å, 3 Gd at 2.27–2.36 Å
O ×4 at 0.1305 0.3568 0.9804; neighbours 3 Er at 2.23–2.34 Å, 1 Gd at 2.31 Å
O ×4 at 0.1277 0.8593 0.2755; neighbours 2 Er at 2.24–2.34 Å, 2 Gd at 2.27–2.30 Å
O ×4 at 0.6327 0.6414 0.7839; neighbours 2 Er at 2.22–2.33 Å, 2 Gd at 2.29 Å
O ×4 at 0.6298 0.1388 0.4807; neighbours 3 Gd at 2.25–2.30 Å, 1 Er at 2.33 Å
O ×4 at 0.9001 0.1303 0.7954; neighbours 2 Er at 2.23–2.25 Å, 2 Gd at 2.32–2.37 Å
O ×4 at 0.6423 0.5962 0.5224; neighbours 1 Er at 2.23 Å, 3 Gd at 2.30–2.37 Å
O ×4 at 0.3542 0.1002 0.2329; neighbours 2 Er at 2.23 Å, 2 Gd at 2.32–2.39 Å
O ×4 at 0.3566 0.3979 0.9750; neighbours 3 Er at 2.22–2.34 Å, 1 Gd at 2.31 Å
O ×4 at 0.8602 0.4016 0.7433; neighbours 2 Er at 2.23–2.31 Å, 2 Gd at 2.30 Å
O ×4 at 0.1029 0.8716 0.7129; neighbours 2 Er at 2.24–2.33 Å, 2 Gd at 2.27–2.31 Å
O ×4 at 0.3996 0.1308 0.0070; neighbours 3 Er at 2.23–2.34 Å, 1 Gd at 2.31 Å
Volume 75.0 Å³ per formula unit, formation energy -446 kcal/mol

C2H5N3O3
Space group Cc (No. 9), 52 atoms in the conventional cell
Cell: a = 9.391 Å, b = 3.614 Å, c = 12.567 Å, β = 96.47 °
H ×4 at 0.9186 0.2130 0.6599; neighbours 1 O at 1.00 Å
H ×4 at 0.6873 0.1867 0.9853; neighbours 1 N at 1.02 Å
H ×4 at 0.7726 0.6925 0.6756; neighbours 1 N at 1.02 Å
H ×4 at 0.5753 0.1548 0.3343; neighbours 1 N at 1.02 Å
H ×4 at 0.6716 0.3714 0.6149; neighbours 1 N at 1.02 Å
C ×4 at 0.8728 0.1584 0.8594; neighbours 1 O at 1.24 Å, 1 N at 1.32 Å, 1 C at 1.53 Å
C ×4 at 0.8909 0.3535 0.9679; neighbours 1 O at 1.23 Å, 1 N at 1.32 Å, 1 C at 1.53 Å
N ×4 at 0.9853 0.2022 0.8065; neighbours 1 H at 1.02 Å, 1 C at 1.32 Å, 1 O at 1.37 Å
N ×4 at 0.7747 0.6708 0.5182; neighbours 1 H at 1.02 Å, 1 C at 1.32 Å, 1 N at 1.40 Å
N ×4 at 0.7692 0.4950 0.6172; neighbours 2 H at 1.02 Å, 1 N at 1.40 Å
O ×4 at 0.5025 0.0166 0.0010; neighbours 1 C at 1.23 Å
O ×4 at 0.9854 0.0502 0.7065; neighbours 1 H at 1.00 Å, 1 N at 1.37 Å
O ×4 at 0.7632 0.9849 0.8263; neighbours 1 C at 1.24 Å
Volume 106.0 Å³ per formula unit, formation energy -122 kcal/mol